Crystal structures (calculated, machine-learned potential, ±5 kJ/mol per atom)

Y8CoIn3
Space group P6_3mc (No. 186), 24 atoms in the conventional cell
Cell: a = 10.335 Å, c = 6.994 Å
Y ×6 at 0.5340 0.0680 0.9806; neighbours 2 Co at 2.86–4.07 Å, 4 In at 3.25–3.80 Å, 10 Y at 3.33–4.11 Å
Y ×6 at 0.1769 0.3538 0.7747; neighbours 1 Co at 2.84 Å, 4 In at 3.07–3.78 Å, 11 Y at 3.33–4.72 Å
Y ×2 at 0.6667 0.3333 0.5951; neighbours 1 Co at 2.71 Å, 3 In at 3.20 Å, 9 Y at 3.59–3.68 Å
Y ×2 at 0.0000 0.0000 0.9957; neighbours 6 In at 3.38–3.45 Å, 8 Y at 3.50–3.72 Å
In ×6 at 0.8364 0.6729 0.7360; neighbours 11 Y at 3.07–3.80 Å
Co ×2 at 0.6667 0.3333 0.2078; neighbours 10 Y at 2.71–4.07 Å
Volume 323.5 Å³ per formula unit, formation energy -502 kJ/mol

---

YbCoIn5
Space group P4/mmm (No. 123), 7 atoms in the conventional cell
Cell: a = 4.519 Å, c = 7.390 Å
Yb ×1 at 0.5000 0.5000 0.0000; neighbours 12 In at 3.19 Å, 2 Co at 3.70 Å, 4 Yb at 4.52 Å
In ×4 at 0.5000 0.0000 0.3049; neighbours 2 Co at 2.68 Å, 7 In at 2.88–3.20 Å, 2 Yb at 3.19 Å
In ×1 at 0.0000 0.0000 0.0000; neighbours 8 In at 3.19 Å, 4 Yb at 3.20 Å
Co ×1 at 0.5000 0.5000 0.5000; neighbours 8 In at 2.68 Å, 2 Yb at 3.70 Å
Volume 150.9 Å³ per formula unit, formation energy -206 kJ/mol

---

Zr2Co2In
Space group P4/mbm (No. 127), 10 atoms in the conventional cell
Cell: a = 7.196 Å, c = 3.259 Å
Zr ×4 at 0.1678 0.6678 0.5000; neighbours 6 Co at 2.64–2.69 Å, 4 In at 3.14 Å, 7 Zr at 3.26–3.79 Å
In ×2 at 0.5000 0.5000 0.0000; neighbours 4 Co at 2.83 Å, 8 Zr at 3.14 Å, 2 In at 3.26 Å
Co ×4 at 0.8722 0.6278 0.0000; neighbours 3 Co at 2.60–3.26 Å, 6 Zr at 2.64–2.69 Å, 2 In at 2.83 Å
Volume 84.4 Å³ per formula unit, formation energy -197 kJ/mol

---

Co3Ir
Space group Pm-3m (No. 221), 4 atoms in the conventional cell
Cell: a = 3.610 Å
Co ×3 at 0.5000 0.0000 0.0000; neighbours 4 Ir at 2.55 Å, 8 Co at 2.55 Å
Ir ×1 at 0.5000 0.5000 0.5000; neighbours 12 Co at 2.55 Å
Volume 47.0 Å³ per formula unit, formation energy 3 kJ/mol

---

CoIr
Space group P-6m2 (No. 187), 2 atoms in the conventional cell
Cell: a = 2.654 Å, c = 4.165 Å
Co ×1 at 0.3333 0.6667 0.0000; neighbours 6 Ir at 2.59 Å, 6 Co at 2.65 Å
Ir ×1 at 0.0000 0.0000 0.5000; neighbours 6 Co at 2.59 Å, 6 Ir at 2.65 Å
Volume 25.4 Å³ per formula unit, formation energy -3 kJ/mol

---

CoLa2IrO6
Space group P2_1/c (No. 14), 20 atoms in the conventional cell
Cell: a = 5.526 Å, b = 5.738 Å, c = 9.580 Å, β = 125.12 °
La ×4 at 0.7365 0.9438 0.7499; neighbours 10 O at 2.40–3.36 Å
Co ×2 at 0.0000 0.5000 0.0000; neighbours 6 O at 2.04–2.10 Å
Ir ×2 at 0.5000 0.0000 0.0000; neighbours 6 O at 2.00–2.02 Å
O ×4 at 0.6491 0.7913 0.4534; neighbours 1 Ir at 2.02 Å, 1 Co at 2.10 Å, 3 La at 2.42–2.74 Å
O ×4 at 0.8350 0.5218 0.7477; neighbours 1 Ir at 2.00 Å, 1 Co at 2.04 Å, 4 La at 2.40–3.36 Å
O ×4 at 0.2499 0.8003 0.0449; neighbours 1 Ir at 2.02 Å, 1 Co at 2.09 Å, 3 La at 2.42–2.74 Å
Volume 124.2 Å³ per formula unit, formation energy -2345 kJ/mol